## Average K voltages between lowest structures, 0 K (calculated)

composition without K  step                       K per unit of it  voltage against K metal (V)  ± (V)
BaMnO4                 BaMnO4 to KBaMnO4          0 to 1            3.28                         0.13
BiO2                   BiO2 to KBiO2              0 to 1            2.80                         0.12
BiO3                   KBiO3 to K3BiO3            1 to 3            2.21                         0.12
Ca9CoP7O28             Ca9CoP7O28 to KCa9CoP7O28  0 to 1            4.66                         0.3